Crystal structures (computed, from a machine-learned potential, ±1.2 kcal/mol per atom)

### Al3H29PS2O28
Space group P-1 (No. 2), 126 atoms in the conventional cell
Cell: a = 10.261 Å, b = 10.939 Å, c = 10.946 Å, α = 86.82 °, β = 75.98 °, γ = 65.58 °
Al: neighbours 6 O at 1.80–1.95 Å
P: neighbours 4 O at 1.52–1.55 Å
H: neighbours 1 O at 0.97–1.00 Å
S: neighbours 4 O at 1.46–1.50 Å
O: neighbours 0 to 1 P at 1.52–1.55 Å, 0 to 2 Al at 1.80–1.95 Å, 0 to 2 H at 0.97–1.00 Å, 0 to 1 S at 1.46–1.50 Å
Volume 542.0 Å³ per formula unit, formation energy -2229 kcal/mol

---

### Na2Cr7O14
Space group R-3m (No. 166), 69 atoms in the conventional cell
Cell: a = 5.617 Å, c = 27.668 Å
Na ×6 at 0.0000 0.0000 0.3083; neighbours 9 O at 2.55–2.88 Å
Cr ×9 at 0.3333 0.1667 0.1667; neighbours 6 O at 1.89–1.94 Å
Cr ×6 at 0.0000 0.0000 0.0607; neighbours 4 O at 1.72–1.87 Å
Cr ×6 at 0.3333 0.6667 0.2422; neighbours 6 O at 1.97–1.99 Å
O ×6 at 0.0000 0.0000 0.1282; neighbours 4 Cr at 1.87–1.94 Å
O ×18 at 0.5055 0.4945 0.1301; neighbours 3 Cr at 1.89–1.99 Å
O ×18 at 0.4934 0.5066 0.2856; neighbours 2 Cr at 1.72–1.97 Å, 3 Na at 2.55–2.88 Å
Volume 252.0 Å³ per formula unit, formation energy -1089 kcal/mol

---

### Na2MnCPO7
Space group P1 (No. 1), 48 atoms in the conventional cell
Cell: a = 5.107 Å, b = 8.856 Å, c = 13.100 Å, α = 92.21 °, β = 90.12 °, γ = 90.96 °
Na ×1 at 0.2378 0.7583 0.7805; neighbours 7 O at 2.26–2.96 Å
Na ×1 at 0.2274 0.7650 0.4978; neighbours 7 O at 2.20–3.01 Å
Na ×1 at 0.2413 0.7570 0.2558; neighbours 7 O at 2.22–2.82 Å
Na ×1 at 0.7624 0.2498 0.7369; neighbours 7 O at 2.26–3.03 Å
Na ×1 at 0.7757 0.2259 0.4997; neighbours 6 O at 2.23–2.81 Å
Na ×1 at 0.7530 0.2304 0.2480; neighbours 7 O at 2.25–2.70 Å
Na ×1 at 0.7619 0.2541 0.0015; neighbours 7 O at 2.24–2.84 Å
Na ×1 at 0.2195 0.0250 0.0701; neighbours 6 O at 2.26–2.82 Å
Mn ×1 at 0.7811 0.6540 0.6299; neighbours 6 O at 1.93–2.17 Å, 1 C at 2.38 Å
Mn ×1 at 0.7778 0.6409 0.1273; neighbours 6 O at 1.89–2.43 Å
Mn ×1 at 0.2156 0.3576 0.8701; neighbours 6 O at 1.89–2.24 Å, 1 C at 2.37 Å
Mn ×1 at 0.2276 0.3564 0.3719; neighbours 6 O at 1.92–2.26 Å
P ×1 at 0.7127 0.5805 0.8823; neighbours 4 O at 1.51–1.56 Å
P ×1 at 0.7010 0.5768 0.3718; neighbours 4 O at 1.51–1.57 Å
P ×1 at 0.2809 0.4310 0.6205; neighbours 4 O at 1.51–1.56 Å
P ×1 at 0.3046 0.4148 0.1293; neighbours 4 O at 1.51–1.57 Å
C ×1 at 0.7075 0.9191 0.6304; neighbours 3 O at 1.23–1.31 Å, 1 Mn at 2.38 Å
C ×1 at 0.7253 0.9274 0.1276; neighbours 3 O at 1.26–1.31 Å
C ×1 at 0.2784 0.0747 0.3763; neighbours 3 O at 1.24–1.33 Å
C ×1 at 0.2924 0.0943 0.8706; neighbours 3 O at 1.22–1.32 Å, 1 Mn at 2.37 Å
O ×1 at 0.3304 0.9608 0.8850; neighbours 1 C at 1.22 Å, 2 Na at 2.26–2.54 Å
O ×1 at 0.2614 0.9353 0.3799; neighbours 1 C at 1.24 Å, 2 Na at 2.20–2.22 Å
O ×1 at 0.9368 0.8547 0.6324; neighbours 1 C at 1.31 Å, 1 Mn at 1.93 Å, 2 Na at 2.43–2.65 Å
O ×1 at 0.9330 0.8431 0.1327; neighbours 1 C at 1.31 Å, 1 Mn at 1.95 Å, 2 Na at 2.33–2.41 Å
O ×1 at 0.5052 0.8629 0.1369; neighbours 1 C at 1.26 Å, 2 Na at 2.26–2.28 Å, 1 Mn at 2.43 Å
O ×1 at 0.5193 0.8166 0.6339; neighbours 1 C at 1.31 Å, 1 Mn at 1.98 Å, 2 Na at 2.35–2.47 Å
O ×1 at 0.7612 0.6635 0.9842; neighbours 1 P at 1.52 Å, 1 Mn at 1.89 Å
O ×1 at 0.7951 0.6768 0.7946; neighbours 1 P at 1.51 Å, 1 Mn at 2.16 Å, 2 Na at 2.37–2.96 Å
O ×1 at 0.7849 0.6713 0.4653; neighbours 1 P at 1.51 Å, 1 Mn at 2.17 Å, 2 Na at 2.42–3.01 Å
O ×1 at 0.7631 0.6640 0.2751; neighbours 1 P at 1.54 Å, 1 Mn at 1.94 Å, 2 Na at 2.58–2.82 Å
O ×1 at 0.4167 0.5394 0.8703; neighbours 1 P at 1.56 Å, 1 Mn at 1.89 Å, 1 Na at 2.49 Å
O ×1 at 0.3954 0.5518 0.3747; neighbours 1 P at 1.57 Å, 1 Mn at 1.92 Å, 2 Na at 2.57–2.59 Å
O ×1 at 0.1419 0.5840 0.6265; neighbours 1 P at 1.54 Å, 1 Mn at 1.95 Å, 2 Na at 2.41–2.53 Å
O ×1 at 0.1638 0.5634 0.1358; neighbours 1 P at 1.51 Å, 1 Mn at 2.10 Å, 1 Na at 2.31 Å
O ×1 at 0.8622 0.4296 0.8785; neighbours 1 P at 1.55 Å, 1 Mn at 1.93 Å, 2 Na at 2.33–2.44 Å
O ×1 at 0.8286 0.4219 0.3676; neighbours 1 P at 1.53 Å, 1 Mn at 2.13 Å, 2 Na at 2.29–2.51 Å
O ×1 at 0.5821 0.4627 0.6259; neighbours 1 P at 1.56 Å, 1 Mn at 1.96 Å, 2 Na at 2.60–2.81 Å
O ×1 at 0.6077 0.4451 0.1232; neighbours 1 P at 1.57 Å, 1 Mn at 1.93 Å, 2 Na at 2.42–2.67 Å
O ×1 at 0.1958 0.3337 0.7074; neighbours 1 P at 1.51 Å, 1 Mn at 2.14 Å, 2 Na at 2.36–3.03 Å
O ×1 at 0.2135 0.3455 0.5198; neighbours 1 P at 1.53 Å, 1 Mn at 1.95 Å, 1 Na at 2.47 Å
O ×1 at 0.2564 0.3210 0.2248; neighbours 1 P at 1.55 Å, 1 Mn at 1.95 Å, 2 Na at 2.69 Å
O ×1 at 0.2249 0.3130 0.0371; neighbours 1 P at 1.53 Å, 1 Mn at 2.24 Å, 3 Na at 2.45–2.84 Å
O ×1 at 0.4782 0.1984 0.8649; neighbours 1 C at 1.32 Å, 1 Mn at 1.96 Å, 2 Na at 2.27–2.33 Å
O ×1 at 0.4905 0.1536 0.3774; neighbours 1 C at 1.28 Å, 2 Na at 2.23–2.28 Å, 1 Mn at 2.26 Å
O ×1 at 0.0603 0.1558 0.8672; neighbours 1 C at 1.31 Å, 1 Mn at 1.94 Å, 2 Na at 2.46 Å
O ×1 at 0.0655 0.1576 0.3702; neighbours 1 C at 1.33 Å, 1 Mn at 1.93 Å, 2 Na at 2.32–2.37 Å
O ×1 at 0.6749 0.0556 0.6249; neighbours 1 C at 1.23 Å, 2 Na at 2.26–2.32 Å
O ×1 at 0.7574 0.0674 0.1116; neighbours 1 C at 1.27 Å, 4 Na at 2.24–2.82 Å
Volume 148.0 Å³ per formula unit, formation energy -606 kcal/mol

---

### Sm2Ge3
Space group P-6m2 (No. 187), 5 atoms in the conventional cell
Cell: a = 4.306 Å, c = 7.434 Å
Sm ×2 at 0.6667 0.3333 0.7313; neighbours 9 Ge at 3.02–3.19 Å, 8 Sm at 3.44–4.31 Å
Ge ×1 at 0.0000 0.0000 0.0000; neighbours 3 Ge at 2.49 Å, 6 Sm at 3.19 Å
Ge ×1 at 0.3333 0.6667 0.5000; neighbours 6 Sm at 3.02 Å
Ge ×1 at 0.3333 0.6667 0.0000; neighbours 3 Ge at 2.49 Å, 6 Sm at 3.19 Å
Volume 119.4 Å³ per formula unit, formation energy -66 kcal/mol

---

### KCeF4
Space group P4/mmm (No. 123), 6 atoms in the conventional cell
Cell: a = 4.026 Å, c = 6.110 Å
K ×1 at 0.0000 0.0000 0.0000; neighbours 8 F at 2.66 Å
Ce ×1 at 0.5000 0.5000 0.5000; neighbours 8 F at 2.40 Å
F ×4 at 0.5000 0.0000 0.7151; neighbours 2 Ce at 2.40 Å, 2 K at 2.66 Å
Volume 99.0 Å³ per formula unit, formation energy -548 kcal/mol

---

### Na8Si7O18
Space group P1 (No. 1), 33 atoms in the conventional cell
Cell: a = 5.639 Å, b = 7.524 Å, c = 11.923 Å, α = 102.64 °, β = 102.43 °, γ = 97.66 °
Na ×1 at 0.9589 0.2877 0.6922; neighbours 6 O at 2.14–2.61 Å
Na ×1 at 0.8199 0.6047 0.2379; neighbours 5 O at 2.21–2.48 Å
Na ×1 at 0.5114 0.3450 0.9706; neighbours 5 O at 2.23–2.91 Å
Na ×1 at 0.5151 0.0331 0.6385; neighbours 4 O at 2.19–2.43 Å
Na ×1 at 0.9305 0.6743 0.5458; neighbours 5 O at 2.22–2.87 Å
Na ×1 at 0.9347 0.2959 0.9086; neighbours 5 O at 2.21–2.36 Å
Na ×1 at 0.7319 0.0647 0.3821; neighbours 4 O at 2.25–2.40 Å
Na ×1 at 0.3082 0.3976 0.4429; neighbours 6 O at 2.27–2.53 Å
Si ×1 at 0.1548 0.9428 0.0190; neighbours 2 O at 1.67–1.69 Å, 2 Si at 2.36 Å
Si ×1 at 0.1422 0.3105 0.1492; neighbours 4 O at 1.57–1.68 Å
Si ×1 at 0.5086 0.4477 0.6950; neighbours 4 O at 1.57–1.85 Å
Si ×1 at 0.8666 0.8413 0.8298; neighbours 3 O at 1.56–1.82 Å, 1 Si at 2.38 Å
Si ×1 at 0.3052 0.6822 0.8528; neighbours 4 O at 1.56–1.78 Å
Si ×1 at 0.3823 0.7504 0.3828; neighbours 4 O at 1.58–1.74 Å
Si ×1 at 0.1153 0.9639 0.2147; neighbours 3 O at 1.56–1.70 Å, 1 Si at 2.36 Å
O ×1 at 0.2395 0.4925 0.8823; neighbours 1 Si at 1.56 Å, 3 Na at 2.23–2.51 Å
O ×1 at 0.6070 0.3257 0.7796; neighbours 1 Si at 1.57 Å, 4 Na at 2.21–2.45 Å
O ×1 at 0.8551 0.8983 0.2320; neighbours 1 Si at 1.56 Å, 2 Na at 2.21–2.25 Å
O ×1 at 0.8844 0.3609 0.1023; neighbours 1 Si at 1.57 Å, 3 Na at 2.29–2.34 Å
O ×1 at 0.3389 0.8925 0.2948; neighbours 2 Si at 1.64–1.66 Å, 1 Na at 2.31 Å
O ×1 at 0.8239 0.0116 0.7787; neighbours 1 Si at 1.56 Å, 3 Na at 2.19–2.61 Å
O ×1 at 0.6158 0.8466 0.4894; neighbours 1 Si at 1.58 Å, 3 Na at 2.24–2.40 Å
O ×1 at 0.3834 0.8636 0.9676; neighbours 2 Si at 1.64–1.67 Å
O ×1 at 0.1351 0.6563 0.4051; neighbours 1 Si at 1.58 Å, 3 Na at 2.22–2.38 Å
O ×1 at 0.2332 0.4251 0.6248; neighbours 1 Si at 1.57 Å, 3 Na at 2.14–2.87 Å
O ×1 at 0.2144 0.1740 0.0356; neighbours 2 Si at 1.67 Å, 2 Na at 2.34–2.36 Å
O ×1 at 0.6202 0.2644 0.5346; neighbours 1 O at 1.52 Å, 4 Na at 2.33–2.43 Å
O ×1 at 0.6888 0.4677 0.6017; neighbours 1 O at 1.52 Å, 1 Si at 1.68 Å, 3 Na at 2.24–2.45 Å
O ×1 at 0.5701 0.6841 0.7936; neighbours 3 Si at 1.78–1.85 Å
O ×1 at 0.0608 0.7291 0.7658; neighbours 2 Si at 1.67 Å, 1 Na at 2.49 Å
O ×1 at 0.4945 0.5655 0.3113; neighbours 1 O at 1.47 Å, 1 Si at 1.74 Å, 2 Na at 2.21–2.53 Å
O ×1 at 0.3648 0.5003 0.1851; neighbours 1 O at 1.47 Å, 1 Si at 1.68 Å, 2 Na at 2.48–2.91 Å
O ×1 at 0.1847 0.2001 0.2537; neighbours 2 Si at 1.64–1.70 Å, 1 Na at 2.32 Å
Volume 473.3 Å³ per formula unit, formation energy -1724 kcal/mol